## Relaxed crystal structures (computed, ±0.03 eV/atom)

Li6Ni3SnP6O24
Space group P1 (No. 1), 40 atoms in the conventional cell
Cell: a = 8.122 Å, b = 8.245 Å, c = 8.687 Å, α = 116.55 °, β = 90.13 °, γ = 119.30 °
Li ×1 at 0.3361 0.0684 0.1405
Li ×1 at 0.0643 0.4093 0.1354
Li ×1 at 0.4760 0.9167 0.3736
Li ×1 at 0.9046 0.5854 0.8543
Li ×1 at 0.2594 0.1894 0.8626
Li ×1 at 0.6611 0.9406 0.8702
Ni ×1 at 0.1382 0.2868 0.4293
Ni ×1 at 0.3300 0.6820 0.0292
Ni ×1 at 0.6440 0.2989 0.9431
Sn ×1 at 0.8455 0.7129 0.5592
P ×1 at 0.4414 0.4964 0.2388
P ×1 at 0.7494 0.2097 0.2543
P ×1 at 0.0397 0.7886 0.2334
P ×1 at 0.5086 0.4885 0.7336
P ×1 at 0.9538 0.2083 0.7388
P ×1 at 0.2440 0.7853 0.7484
O ×1 at 0.2034 0.7542 0.9153
O ×1 at 0.4850 0.6714 0.8718
O ×1 at 0.8828 0.1438 0.2938
O ×1 at 0.1315 0.3560 0.9091
O ×1 at 0.7843 0.4134 0.4168
O ×1 at 0.5347 0.0277 0.2100
O ×1 at 0.1358 0.0082 0.2508
O ×1 at 0.1933 0.7176 0.2055
O ×1 at 0.3870 0.3833 0.5440
O ×1 at 0.4710 0.6593 0.1818
O ×1 at 0.7276 0.6156 0.7339
O ×1 at 0.0263 0.1766 0.5749
O ×1 at 0.0110 0.8000 0.4100
O ×1 at 0.2372 0.3962 0.2692
O ×1 at 0.4774 0.3279 0.7879
O ×1 at 0.6042 0.6377 0.4123
O ×1 at 0.8146 0.2845 0.7614
O ×1 at 0.8468 0.9840 0.7272
O ×1 at 0.4558 0.9653 0.7941
O ×1 at 0.1717 0.5754 0.5818
O ×1 at 0.8546 0.6189 0.0774
O ×1 at 0.1104 0.8707 0.7410
O ×1 at 0.4492 0.3070 0.0947
O ×1 at 0.7851 0.2381 0.0908
Volume 435.2 Å³ per formula unit, formation energy -2.267 eV/atom

Na8MgMo2N4O4
Space group P1 (No. 1), 19 atoms in the conventional cell
Cell: a = 5.701 Å, b = 5.923 Å, c = 9.281 Å, α = 73.35 °, β = 83.48 °, γ = 70.63 °
Na ×1 at 0.5918 0.0973 0.0513
Na ×1 at 0.2409 0.7780 0.0096
Na ×1 at 0.7460 0.5306 0.5960
Na ×1 at 0.2320 0.5643 0.4201
Na ×1 at 0.7033 0.0861 0.4065
Na ×1 at 0.2319 0.9918 0.5393
Na ×1 at 0.8067 0.9797 0.7793
Na ×1 at 0.2341 0.2392 0.2006
Mg ×1 at 0.8261 0.4479 0.9593
Mo ×1 at 0.7266 0.5991 0.2478
Mo ×1 at 0.2984 0.3794 0.7542
N ×1 at 0.0661 0.6688 0.6658
N ×1 at 0.5058 0.8326 0.3286
N ×1 at 0.4385 0.2010 0.6231
N ×1 at 0.9445 0.3696 0.3823
O ×1 at 0.5816 0.4145 0.1525
O ×1 at 0.1769 0.2163 0.9637
O ×1 at 0.6048 0.3879 0.8395
O ×1 at 0.8460 0.7244 0.0307
Volume 283.2 Å³ per formula unit, formation energy -1.029 eV/atom

---

## Relaxed crystal structures (±6 kJ/mol per atom)

AsS
Space group Pbcn (No. 60), 64 atoms in the conventional cell
Cell: a = 7.434 Å, b = 10.215 Å, c = 18.162 Å
As ×8; neighbours 3 S at 2.26–2.30 Å
As ×8; neighbours 1 S at 2.26 Å, 2 As at 2.50–2.52 Å
As ×8; neighbours 1 S at 2.26 Å, 2 As at 2.52 Å
As ×8; neighbours 3 S at 2.26–2.33 Å
S ×8; neighbours 2 As at 2.26–2.32 Å
S ×8; neighbours 2 As at 2.26–2.33 Å
S ×8; neighbours 2 As at 2.26–2.29 Å
S ×8; neighbours 2 As at 2.26–2.30 Å
Volume 43.1 Å³ per formula unit, formation energy -28 kJ/mol

---

Zr3C
Space group C2/m (No. 12), 16 atoms in the conventional cell
Cell: a = 14.119 Å, b = 3.306 Å, c = 6.551 Å, β = 102.73 °
Zr ×4; neighbours 3 C at 2.29 Å, 12 Zr at 3.16–3.38 Å
Zr ×4; neighbours 1 C at 2.29 Å, 12 Zr at 3.19–3.31 Å
Zr ×4; neighbours 2 C at 2.30 Å, 12 Zr at 3.17–3.39 Å
C ×4; neighbours 6 Zr at 2.29 Å
Volume 74.6 Å³ per formula unit, formation energy -184 kJ/mol

---

IrRhIn2
Space group Imm2 (No. 44), 8 atoms in the conventional cell
Cell: a = 3.052 Å, b = 8.331 Å, c = 5.274 Å
In ×4; neighbours 3 Rh at 2.72 Å, 3 Ir at 2.72 Å, 6 In at 3.05 Å
Ir ×2; neighbours 6 In at 2.72 Å, 4 Rh at 3.01–3.08 Å, 2 Ir at 3.05 Å
Rh ×2; neighbours 6 In at 2.72 Å, 4 Ir at 3.01–3.08 Å, 2 Rh at 3.05 Å
Volume 67.0 Å³ per formula unit, formation energy -65 kJ/mol

---

Hg4SbO6
Space group P-1 (No. 2), 11 atoms in the conventional cell
Cell: a = 5.740 Å, b = 5.936 Å, c = 6.133 Å, α = 65.52 °, β = 65.29 °, γ = 61.61 °
Hg ×2; neighbours 5 O at 2.18–2.75 Å
Hg ×2; neighbours 3 O at 2.16–2.27 Å
Sb ×1; neighbours 6 O at 2.00–2.02 Å
O ×2; neighbours 1 Sb at 2.02 Å, 3 Hg at 2.25–2.42 Å
O ×2; neighbours 1 Sb at 2.00 Å, 3 Hg at 2.16–2.75 Å
O ×2; neighbours 1 Sb at 2.01 Å, 2 Hg at 2.18 Å
Volume 160.8 Å³ per formula unit, formation energy -775 kJ/mol

---

UFe4P12
Space group Im-3 (No. 204), 34 atoms in the conventional cell
Cell: a = 7.741 Å
U ×2; neighbours 12 P at 2.95 Å, 8 Fe at 3.35 Å
Fe ×8; neighbours 6 P at 2.22 Å, 2 U at 3.35 Å
P ×24; neighbours 2 Fe at 2.22 Å, 2 P at 2.32 Å, 1 U at 2.95 Å
Volume 231.9 Å³ per formula unit, formation energy -980 kJ/mol

---

Mg3H2BO5F
Space group Pm (No. 6), 24 atoms in the conventional cell
Cell: a = 8.890 Å, b = 3.105 Å, c = 8.907 Å, β = 119.61 °
Mg ×1; neighbours 6 O at 2.05–2.12 Å
Mg ×1; neighbours 4 O at 2.02–2.10 Å, 2 F at 2.03 Å
Mg ×1; neighbours 4 O at 1.97–2.11 Å, 2 F at 2.02 Å
Mg ×1; neighbours 1 F at 1.98 Å, 5 O at 2.05–2.12 Å
Mg ×1; neighbours 6 O at 2.02–2.12 Å
Mg ×1; neighbours 1 F at 2.00 Å, 5 O at 2.05–2.10 Å
B ×1; neighbours 3 O at 1.38 Å
B ×1; neighbours 3 O at 1.38 Å
H ×1; neighbours 1 O at 0.96 Å
H ×1; neighbours 1 O at 0.96 Å
H ×1; neighbours 1 O at 0.96 Å
H ×1; neighbours 1 O at 0.96 Å
O ×1; neighbours 1 B at 1.39 Å, 3 Mg at 2.08–2.12 Å
O ×1; neighbours 1 B at 1.38 Å, 3 Mg at 2.10–2.12 Å
O ×1; neighbours 1 B at 1.39 Å, 3 Mg at 2.07–2.10 Å
O ×1; neighbours 1 B at 1.38 Å, 3 Mg at 2.08–2.12 Å
O ×1; neighbours 1 B at 1.39 Å, 3 Mg at 2.09 Å
O ×1; neighbours 1 B at 1.39 Å, 3 Mg at 2.06–2.11 Å
O ×1; neighbours 1 H at 0.96 Å, 3 Mg at 2.02–2.05 Å
O ×1; neighbours 1 H at 0.96 Å, 3 Mg at 1.97–2.05 Å
O ×1; neighbours 1 H at 0.96 Å, 3 Mg at 2.05 Å
O ×1; neighbours 1 H at 0.96 Å, 3 Mg at 2.02–2.05 Å
F ×1; neighbours 3 Mg at 2.00–2.03 Å
F ×1; neighbours 3 Mg at 1.98–2.02 Å
Volume 106.9 Å³ per formula unit, formation energy -3137 kJ/mol